Relaxed crystal structures (computed, machine-learned potential, ±1.2 kcal/mol per atom)

Na3MgSbS4
Space group Cm (No. 8), 18 atoms in the conventional cell
Cell: a = 8.048 Å, b = 8.481 Å, c = 6.314 Å, β = 95.17 °
Na ×4 at 0.7805 0.2198 0.5495
Na ×2 at 0.0549 0.5000 0.9405
Mg ×2 at 0.8119 0.5000 0.2676
Sb ×2 at 0.5112 0.5000 0.9950
S ×2 at 0.5263 0.5000 0.3839
S ×4 at 0.7283 0.2965 0.9968
S ×2 at 0.0311 0.5000 0.5183
Volume 214.6 Å³ per formula unit, formation energy -216 kcal/mol

NaMg6Si
Space group Amm2 (No. 38), 16 atoms in the conventional cell
Cell: a = 5.012 Å, b = 6.358 Å, c = 10.963 Å
Na ×2 at 0.0000 0.5000 0.1707
Mg ×4 at 0.5000 0.2445 0.0813
Mg ×2 at 0.5000 0.5000 0.8316
Mg ×4 at 0.0000 0.2426 0.9145
Mg ×2 at 0.0000 0.5000 0.6644
Si ×2 at 0.5000 0.5000 0.3413
Volume 174.7 Å³ per formula unit, formation energy 17 kcal/mol

NaMg6Si
Space group Amm2 (No. 38), 16 atoms in the conventional cell
Cell: a = 5.027 Å, b = 6.307 Å, c = 11.023 Å
Na ×2 at 0.0000 0.5000 0.1665
Mg ×4 at 0.0000 0.2529 0.4163
Mg ×4 at 0.5000 0.7582 0.0860
Mg ×2 at 0.5000 0.0000 0.3314
Mg ×2 at 0.5000 0.5000 0.3365
Si ×2 at 0.0000 0.0000 0.1613
Volume 174.7 Å³ per formula unit, formation energy 18 kcal/mol

Na2MgSn
Space group P6_3/mmc (No. 194), 8 atoms in the conventional cell
Cell: a = 5.015 Å, c = 9.986 Å
Na ×4 at 0.6667 0.3333 0.0800
Mg ×2 at 0.0000 0.0000 0.2500
Sn ×2 at 0.3333 0.6667 0.2500
Volume 108.8 Å³ per formula unit, formation energy -24 kcal/mol

Relaxed crystal structure

NaMg14Sn
Space group P-6m2 (No. 187), 16 atoms in the conventional cell
Cell: a = 6.403 Å, c = 10.393 Å
Na ×1 at 0.0000 0.0000 0.5000
Mg ×3 at 0.9946 0.4973 0.0000
Mg ×3 at 0.0034 0.5017 0.5000
Mg ×6 at 0.1684 0.8316 0.2445
Mg ×2 at 0.6667 0.3333 0.2533
Sn ×1 at 0.0000 0.0000 0.0000
Volume 369.1 Å³ per formula unit, formation energy 0 kcal/mol
Same arrangement of atoms: NaMg14Ti, BaMg14Cd, NaMg14Co, NaMg14Mn